Lowest-energy products of mixtures of solids, 0 K (calculated)

3 SnS + 2 Tm → 3 Sn + Tm2S3
Formation energies (kcal/mol): SnS -24.5; Tm 0.0; Sn 0.0; Tm2S3 -272.7.
ΔE = 3×(0.0) + 1×(-272.7) − 3×(-24.5) − 2×(0.0) ≈ -199 ± 6 kcal/mol

Lu2Se3 + 3 Eu → 2 Lu + 3 EuSe
Formation energies (kcal/mol): Lu2Se3 -244; Eu 0; Lu 0; EuSe -109.
ΔE = 2×(0) + 3×(-109) − 1×(-244) − 3×(0) = -83 ± 7 kcal/mol

4 Cr2Te3 + 12 Ni → 5 Cr + Cr3Te4 + 4 Ni3Te2
Formation energies (kcal/mol): Cr2Te3 -41; Ni 0; Cr 0; Cr3Te4 -55; Ni3Te2 -31.
ΔE = 5×(0) + 1×(-55) + 4×(-31) − 4×(-41) − 12×(0) = -15 ± 30 kcal/mol